# Crystal structures (calculated, from a machine-learned potential, ±0.05 eV per atom)

### Cu6Hg3Sb4S12
Space group R3 (No. 146), 75 atoms in the conventional cell
Cell: a = 14.001 Å, c = 9.464 Å
Cu ×9 at 0.9648 0.4078 0.3302; neighbours 4 S at 2.30–2.33 Å
Cu ×9 at 0.2298 0.7162 0.3169; neighbours 4 S at 2.27–2.42 Å
Hg ×9 at 0.2272 0.3051 0.9902; neighbours 4 S at 2.52–2.59 Å
Sb ×9 at 0.1681 0.5514 0.9977; neighbours 3 S at 2.42–2.47 Å
Sb ×3 at 0.3333 0.6667 0.6884; neighbours 3 S at 2.44 Å
S ×9 at 0.7590 0.6958 0.2390; neighbours 2 Cu at 2.30–2.33 Å, 1 Sb at 2.46 Å, 1 Hg at 2.52 Å
S ×9 at 0.0953 0.7708 0.2627; neighbours 1 Cu at 2.42 Å, 1 Sb at 2.47 Å, 2 Hg at 2.55–2.59 Å
S ×9 at 0.8395 0.4486 0.2292; neighbours 2 Cu at 2.31–2.34 Å, 1 Sb at 2.44 Å, 1 Hg at 2.53 Å
S ×9 at 0.1399 0.5356 0.2505; neighbours 3 Cu at 2.27–2.32 Å, 1 Sb at 2.42 Å
Volume 535.5 Å³ per formula unit, formation energy -8.03 eV per formula unit
Same arrangement of atoms: Cu6Hg3As4S12

### Cu2HgSiS4
Space group Pmn2_1 (No. 31), 16 atoms in the conventional cell
Cell: a = 7.563 Å, b = 6.454 Å, c = 6.252 Å
Cu ×4 at 0.7517 0.8250 0.5091; neighbours 4 S at 2.30–2.33 Å
Si ×2 at 0.0000 0.3204 0.5005; neighbours 4 S at 2.13 Å
Hg ×2 at 0.0000 0.6500 0.0081; neighbours 4 S at 2.52–2.55 Å
S ×2 at 0.0000 0.2926 0.8403; neighbours 1 Si at 2.13 Å, 2 Cu at 2.30 Å, 1 Hg at 2.53 Å
S ×2 at 0.0000 0.6391 0.4108; neighbours 1 Si at 2.13 Å, 2 Cu at 2.31 Å, 1 Hg at 2.52 Å
S ×4 at 0.7243 0.8388 0.8751; neighbours 1 Si at 2.13 Å, 2 Cu at 2.30–2.33 Å, 1 Hg at 2.55 Å
Volume 152.6 Å³ per formula unit, formation energy -4.43 eV per formula unit

### Zn2Cu10Hg3Sn5S20
Space group C2 (No. 5), 80 atoms in the conventional cell
Cell: a = 12.173 Å, b = 5.492 Å, c = 24.525 Å, β = 90.52 °
Zn ×4 at 0.0947 0.6975 0.4028; neighbours 4 S at 2.35 Å
Cu ×4 at 0.4038 0.7036 0.8475; neighbours 4 S at 2.30 Å
Cu ×4 at 0.4943 0.1973 0.2547; neighbours 4 S at 2.31 Å
Cu ×4 at 0.1979 0.7029 0.0502; neighbours 4 S at 2.30 Å
Cu ×4 at 0.1053 0.2017 0.6458; neighbours 4 S at 2.31 Å
Cu ×4 at 0.2983 0.1958 0.4514; neighbours 4 S at 2.32 Å
Sn ×4 at 0.3083 0.6994 0.6941; neighbours 4 S at 2.41 Å
Sn ×4 at 0.3971 0.2017 0.1022; neighbours 4 S at 2.41 Å
Sn ×2 at 0.5000 0.6969 0.5000; neighbours 4 S at 2.41 Å
Hg ×4 at 0.2079 0.2005 0.7962; neighbours 4 S at 2.53 Å
Hg ×2 at 0.5000 0.6998 0.0000; neighbours 4 S at 2.53 Å
S ×4 at 0.4625 0.9544 0.6713; neighbours 2 Cu at 2.31 Å, 1 Zn at 2.35 Å, 1 Sn at 2.41 Å
S ×4 at 0.2623 0.9444 0.8780; neighbours 2 Cu at 2.30 Å, 1 Sn at 2.41 Å, 1 Hg at 2.53 Å
S ×4 at 0.0562 0.9430 0.0814; neighbours 2 Cu at 2.31 Å, 1 Sn at 2.41 Å, 1 Hg at 2.53 Å
S ×4 at 0.3509 0.4380 0.2838; neighbours 2 Cu at 2.31 Å, 1 Sn at 2.41 Å, 1 Hg at 2.53 Å
S ×4 at 0.1542 0.4491 0.4756; neighbours 2 Cu at 2.32 Å, 1 Zn at 2.36 Å, 1 Sn at 2.41 Å
S ×4 at 0.3702 0.4662 0.7715; neighbours 2 Cu at 2.31 Å, 1 Sn at 2.41 Å, 1 Hg at 2.53 Å
S ×4 at 0.1629 0.4633 0.9748; neighbours 2 Cu at 2.30 Å, 1 Sn at 2.41 Å, 1 Hg at 2.54 Å
S ×4 at 0.4570 0.9611 0.1790; neighbours 2 Cu at 2.31 Å, 1 Sn at 2.41 Å, 1 Hg at 2.54 Å
S ×4 at 0.2476 0.9391 0.3804; neighbours 2 Cu at 2.31 Å, 1 Zn at 2.35 Å, 1 Sn at 2.41 Å
S ×4 at 0.0572 0.9425 0.5750; neighbours 2 Cu at 2.32 Å, 1 Zn at 2.35 Å, 1 Sn at 2.41 Å
Volume 819.8 Å³ per formula unit, formation energy -20.36 eV per formula unit

### ScCu2Hg
Space group Amm2 (No. 38), 8 atoms in the conventional cell
Cell: a = 4.031 Å, b = 3.250 Å, c = 10.108 Å
Sc ×2 at 0.0000 0.5000 0.2879; neighbours 7 Cu at 2.75–2.82 Å, 4 Hg at 3.13 Å, 4 Sc at 3.25–4.03 Å
Cu ×2 at 0.0000 0.5000 0.5601; neighbours 4 Cu at 2.41–3.25 Å, 3 Sc at 2.75–2.82 Å, 4 Hg at 2.78 Å
Cu ×2 at 0.5000 0.0000 0.1913; neighbours 4 Cu at 2.41–3.25 Å, 3 Hg at 2.73–2.84 Å, 4 Sc at 2.77 Å
Hg ×2 at 0.5000 0.0000 0.4611; neighbours 7 Cu at 2.73–2.84 Å, 4 Sc at 3.13 Å, 2 Hg at 3.25 Å
Volume 66.2 Å³ per formula unit, formation energy -0.65 eV per formula unit

### Cu2HgSiSe4
Space group Pmn2_1 (No. 31), 16 atoms in the conventional cell
Cell: a = 7.951 Å, b = 6.788 Å, c = 6.550 Å
Cu ×4 at 0.2523 0.3243 0.5126; neighbours 4 Se at 2.40–2.44 Å
Si ×2 at 0.0000 0.1769 0.0031; neighbours 4 Se at 2.28 Å
Hg ×2 at 0.0000 0.8522 0.5078; neighbours 4 Se at 2.62–2.67 Å
Se ×2 at 0.0000 0.8538 0.9097; neighbours 1 Si at 2.28 Å, 2 Cu at 2.41 Å, 1 Hg at 2.63 Å
Se ×4 at 0.2282 0.3414 0.8780; neighbours 1 Si at 2.28 Å, 2 Cu at 2.40–2.44 Å, 1 Hg at 2.67 Å
Se ×2 at 0.0000 0.2073 0.3507; neighbours 1 Si at 2.29 Å, 2 Cu at 2.40 Å, 1 Hg at 2.62 Å
Volume 176.8 Å³ per formula unit, formation energy -3.36 eV per formula unit

### Cu3HgVSe4
Space group P-43m (No. 215), 9 atoms in the conventional cell
Cell: a = 5.874 Å
V ×1 at 0.0000 0.0000 0.0000; neighbours 4 Se at 2.32 Å
Cu ×3 at 0.0000 0.5000 0.0000; neighbours 4 Se at 2.48 Å
Hg ×1 at 0.5000 0.5000 0.5000; neighbours 4 Se at 2.76 Å
Se ×4 at 0.2284 0.2284 0.2284; neighbours 1 V at 2.32 Å, 3 Cu at 2.48 Å, 1 Hg at 2.76 Å
Volume 202.7 Å³ per formula unit, formation energy -2.94 eV per formula unit
Same arrangement of atoms: TlCu3PbSe4, NaCu3MnSe4, CaCoCu3Se4, MgCu3YSe4

### Cu2HgSiTe4
Space group I-42m (No. 121), 16 atoms in the conventional cell
Cell: a = 6.086 Å, c = 11.789 Å
Cu ×4 at 0.0000 0.5000 0.7500; neighbours 4 Te at 2.56 Å
Si ×2 at 0.5000 0.5000 0.0000; neighbours 4 Te at 2.52 Å
Hg ×2 at 0.5000 0.5000 0.5000; neighbours 4 Te at 2.81 Å
Te ×8 at 0.7703 0.7703 0.6331; neighbours 1 Si at 2.52 Å, 2 Cu at 2.56 Å, 1 Hg at 2.81 Å
Volume 218.3 Å³ per formula unit, formation energy -1.51 eV per formula unit
Same arrangement of atoms: Cu2FeGeSe4, Cu2ZnGeTe4, CoCu2SiS4, Cu2InFeSe4

### TiCuHg2
Space group F-43m (No. 216), 16 atoms in the conventional cell
Cell: a = 6.476 Å
Ti ×4 at 0.0000 0.0000 0.5000; neighbours 4 Cu at 2.80 Å, 10 Hg at 2.80–3.24 Å
Cu ×4 at 0.2500 0.2500 0.2500; neighbours 4 Ti at 2.80 Å, 10 Hg at 2.80–3.24 Å
Hg ×4 at 0.7500 0.7500 0.7500; neighbours 4 Hg at 2.80 Å, 4 Ti at 2.80 Å, 6 Cu at 3.24 Å
Hg ×4 at 0.5000 0.0000 0.5000; neighbours 4 Hg at 2.80 Å, 4 Cu at 2.80 Å, 6 Ti at 3.24 Å
Volume 67.9 Å³ per formula unit, formation energy -0.04 eV per formula unit
Same arrangement of atoms: Ta2CdBi, Nb2VW, Nb2MoTc, Li2PtSb